TaN2Br5 polymorphs (calculated, ±7 meV/atom)

a) P1, 234.7 Å³ per formula unit, relative energy 0 meV/atom
   Ta: 1 N at 1.84–1.87 Å, 4 to 5 Br at 2.42–2.75 Å
   Br: 0 to 1 Ta at 2.42–2.75 Å, 0 to 2 Br at 2.49–2.83 Å
   N: 0 to 1 N at 1.10 Å, 0 to 2 Ta at 1.84–1.87 Å

b) P1, 232.2 Å³ per formula unit, relative energy 291 meV/atom
   Ta: 1 to 2 N at 1.79–1.97 Å, 4 to 6 Br at 2.38–3.55 Å
   Br: 0 to 2 N at 1.78–2.20 Å, 0 to 2 Ta at 2.38–3.55 Å
   N: 0 to 2 Ta at 1.79–1.97 Å, 0 to 3 Br at 1.78–2.20 Å

---

Isostructural K2JTaBr6, J = Li, Na and Rb, Fm-3m (No. 225) (±0.7 kcal/mol per atom)

compound: K2LiTaBr6, K2NaTaBr6, K2RbTaBr6
a (Å): 10.519, 10.792, 11.453
volume per formula unit (Å³): 291.0, 314.2, 375.6
J–Br distance (Å): 2.65, 2.79, 3.12
energy of formation (kcal/mol): -331, -331, -326

---

Relaxed crystal structure (±0.03 eV per atom)

### Ta2Se8Br
Space group P2_1/c (No. 14), 88 atoms in the conventional cell
Cell: a = 12.811 Å, b = 13.794 Å, c = 15.875 Å, β = 127.48 °
Ta ×4 at 0.7800 0.8854 0.8100; neighbours 8 Se at 2.53–2.72 Å
Ta ×4 at 0.9938 0.8567 0.7286; neighbours 7 Se at 2.56–2.71 Å, 1 Br at 2.64 Å
Ta ×4 at 0.5094 0.8879 0.7718; neighbours 8 Se at 2.56–2.74 Å
Ta ×4 at 0.2540 0.8783 0.7451; neighbours 8 Se at 2.57–2.72 Å
Se ×4 at 0.2813 0.9314 0.5956; neighbours 1 Se at 2.35 Å, 2 Ta at 2.60–2.70 Å
Se ×4 at 0.2276 0.8625 0.9023; neighbours 1 Se at 2.33 Å, 2 Ta at 2.56–2.72 Å
Se ×4 at 0.0684 0.0095 0.6740; neighbours 1 Se at 2.39 Å, 2 Ta at 2.63–2.67 Å
Se ×4 at 0.0007 0.3309 0.5079; neighbours 1 Se at 2.35 Å, 1 Ta at 2.63 Å
Se ×4 at 0.6610 0.7352 0.8302; neighbours 1 Se at 2.36 Å, 2 Ta at 2.62–2.70 Å
Se ×4 at 0.7416 0.9699 0.9305; neighbours 1 Se at 2.38 Å, 2 Ta at 2.53–2.71 Å
Se ×4 at 0.3094 0.7676 0.6467; neighbours 1 Se at 2.35 Å, 2 Ta at 2.57–2.66 Å
Se ×4 at 0.5783 0.7929 0.6602; neighbours 1 Se at 2.36 Å, 2 Ta at 2.55–2.74 Å
Se ×4 at 0.0001 0.8652 0.5694; neighbours 1 Se at 2.39 Å, 2 Ta at 2.58–2.71 Å
Se ×4 at 0.4942 0.8426 0.9203; neighbours 1 Se at 2.40 Å, 2 Ta at 2.56–2.65 Å
Se ×4 at 0.7707 0.9540 0.6473; neighbours 1 Se at 2.36 Å, 2 Ta at 2.67 Å
Se ×4 at 0.4347 0.0065 0.8585; neighbours 1 Se at 2.40 Å, 2 Ta at 2.58–2.66 Å
Se ×4 at 0.6232 0.0422 0.7591; neighbours 1 Se at 2.38 Å, 2 Ta at 2.66–2.72 Å
Se ×4 at 0.9521 0.0021 0.8196; neighbours 1 Se at 2.36 Å, 2 Ta at 2.66–2.71 Å
Se ×4 at 0.1860 0.7245 0.8010; neighbours 1 Se at 2.33 Å, 2 Ta at 2.64–2.70 Å
Se ×4 at 0.9414 0.7497 0.8388; neighbours 1 Se at 2.35 Å, 2 Ta at 2.62–2.67 Å
Br ×4 at 0.1670 0.2115 0.8851; neighbours 1 Ta at 2.64 Å
Br ×4 at 0.4778 0.1278 0.5473
Volume 278.3 Å³ per formula unit, formation energy −6.92 eV per formula unit

---

Mixtures of solids and their lowest-energy products at 0 K

TaBr5 + 5 K ⟶ Ta + 5 KBr
Formation energies (kcal/mol): TaBr5 -138.6; K 0.0; Ta 0.0; KBr -92.5.
ΔE = 1×(0.0) + 5×(-92.5) − 1×(-138.6) − 5×(0.0) ≈ -324 ± 5 kcal/mol

Nd2Te3 + HfTe2: no products of lower energy found

Sb2Se3 + 2 Ce ⟶ 2 Sb + Ce2Se3
Formation energies (kcal/mol): Sb2Se3 -32; Ce 0; Sb 0; Ce2Se3 -259.
ΔE = 2×(0) + 1×(-259) − 1×(-32) − 2×(0) = -227 ± 6 kcal/mol

ThCl4 + Ni: no products of lower energy found

Yb2Se3 + OsSe2: no products of lower energy found

TbCl3 + Sc: no products of lower energy found

---

Relaxed crystal structure (±0.7 kcal/mol per atom)

### CuLaTa2BrO7
Space group P4/mmm (No. 123), 12 atoms in the conventional cell
Cell: a = 3.880 Å, c = 11.700 Å
La ×1 at 0.5000 0.5000 0.0000
Ta ×2 at 0.0000 0.0000 0.1902
Cu ×1 at 0.0000 0.0000 0.5000
Br ×1 at 0.5000 0.5000 0.5000
O ×4 at 0.0000 0.5000 0.1536
O ×2 at 0.0000 0.0000 0.3422
O ×1 at 0.0000 0.0000 0.0000
Volume 176.1 Å³ per formula unit, formation energy -764 kcal/mol
Same arrangement of atoms: CuLaNb2ClO7, CuLaTa2ClO7, CuLaNb2BrO7

---

Mixtures of solids and their lowest-energy products at 0 K

TaBr5 + SiBr4: no products of lower energy found
BeCl2 + PaCl5: no products of lower energy found
12 GeF2 + 4 MoF6 -> 3 Ge3F8 + 3 GeF4 + 4 MoF3   −10.24 ± 0.3 eV
4 PuS2 + P2S5 -> P2S7 + 2 Pu2S3   −0.29 ± 0.4 eV
EuS + TiS2: no products of lower energy found
HfSe2 + Cr2Se3: no products of lower energy found
AsI3 + Al -> As + AlI3   −2.40 ± 0.1 eV
Tb2O3 + Cu: no products of lower energy found
5 Au2O3 + 6 V -> 10 Au + 3 V2O5   −47.22 ± 0.6 eV
PrI3 + ThI4: no products of lower energy found

---

TaBr5 + RuBr3: no products of lower energy found

LuBr3 + SnBr4: no products of lower energy found

EuN + Sc = Eu + ScN
Formation energies (kcal/mol): EuN −57; Sc 0; Eu 0; ScN −99.
ΔE = 1×(0) + 1×(−99) − 1×(−57) − 1×(0) = −42 ± 6 kcal/mol

Yb2S3 + Ga2S3: no products of lower energy found

Tc2O7 + MnO2: no products of lower energy found

BaI2 + Hg: no products of lower energy found

3 PF5 + 5 Pr = 3 P + 5 PrF3
Formation energies (kcal/mol): PF5 −387.7; Pr 0.0; P 0.0; PrF3 −406.3.
ΔE = 3×(0.0) + 5×(−406.3) − 3×(−387.7) − 5×(0.0) ≈ −868 ± 10 kcal/mol

KBr + ZrBr4: no products of lower energy found

---

TaBr5 + 5 Li → Ta + 5 LiBr   -1143 ± 20 kJ/mol
3 UCl6 + 6 Pm → U + 6 PmCl2 + 2 UCl3   -2709 ± 50 kJ/mol
LaI3 + Tm → LaI + TmI2   -35 ± 10 kJ/mol
2 GeBr2 + Th → 2 Ge + ThBr4   -613 ± 13 kJ/mol